## Crystal structures (calculated, ±0.7 kcal/mol per atom)

### LiVBO3
Space group P-1 (No. 2), 12 atoms in the conventional cell
Cell: a = 4.488 Å, b = 5.159 Å, c = 6.008 Å, α = 97.46 °, β = 108.79 °, γ = 114.35 °
Li ×2 at 0.4436 0.3728 0.6613; neighbours 4 O at 1.84–2.06 Å
V ×2 at 0.2024 0.7568 0.7495; neighbours 6 O at 2.10–2.33 Å
B ×2 at 0.7956 0.0999 0.7468; neighbours 3 O at 1.37–1.39 Å
O ×2 at 0.9776 0.2853 0.6375; neighbours 1 B at 1.37 Å, 1 Li at 1.90 Å, 2 V at 2.12–2.15 Å
O ×2 at 0.6309 0.1957 0.8709; neighbours 1 B at 1.38 Å, 1 Li at 1.84 Å, 2 V at 2.10 Å
O ×2 at 0.7207 0.8037 0.7109; neighbours 1 B at 1.39 Å, 2 Li at 1.97–2.06 Å, 2 V at 2.22–2.33 Å
Volume 57.1 Å³ per formula unit, formation energy -333 kcal/mol

### Li2VBO4
Space group C222_1 (No. 20), 32 atoms in the conventional cell
Cell: a = 6.818 Å, b = 7.179 Å, c = 6.111 Å
Li ×4 at 0.3251 0.0000 0.5000; neighbours 4 O at 1.94–2.02 Å
Li ×4 at 0.5000 0.6964 0.7500; neighbours 4 O at 1.87–1.98 Å
V ×4 at 0.5000 0.6877 0.2500; neighbours 4 O at 1.86–1.92 Å
B ×4 at 0.3191 0.0000 0.0000; neighbours 4 O at 1.48 Å
O ×8 at 0.1980 0.0014 0.2010; neighbours 1 B at 1.48 Å, 1 V at 1.92 Å, 2 Li at 1.98–2.02 Å
O ×8 at 0.4506 0.8338 0.0038; neighbours 1 B at 1.49 Å, 1 V at 1.86 Å, 2 Li at 1.87–1.94 Å
Volume 74.8 Å³ per formula unit, formation energy -455 kcal/mol

### LiVBO4
Space group Pc (No. 7), 28 atoms in the conventional cell
Cell: a = 8.185 Å, b = 4.754 Å, c = 7.969 Å, β = 106.02 °
Li ×2 at 0.0110 0.1681 0.8783; neighbours 4 O at 1.92–2.10 Å
Li ×2 at 0.5050 0.6870 0.7613; neighbours 4 O at 1.94–2.00 Å
V ×2 at 0.7577 0.3271 0.0214; neighbours 4 O at 1.77–1.81 Å
V ×2 at 0.2602 0.1816 0.6386; neighbours 4 O at 1.77–1.81 Å
B ×2 at 0.1321 0.6830 0.7566; neighbours 4 O at 1.46–1.48 Å
B ×2 at 0.6352 0.1884 0.6521; neighbours 4 O at 1.45–1.49 Å
O ×2 at 0.1228 0.8018 0.9239; neighbours 1 B at 1.47 Å, 1 V at 1.77 Å, 1 Li at 1.95 Å
O ×2 at 0.6526 0.6614 0.9977; neighbours 1 B at 1.46 Å, 1 V at 1.79 Å, 1 Li at 1.94 Å
O ×2 at 0.1566 0.3799 0.7720; neighbours 1 B at 1.46 Å, 1 V at 1.80 Å, 1 Li at 1.93 Å
O ×2 at 0.2713 0.8139 0.6990; neighbours 1 B at 1.48 Å, 1 V at 1.81 Å, 1 Li at 1.94 Å
O ×2 at 0.7758 0.2719 0.8027; neighbours 1 B at 1.47 Å, 1 V at 1.81 Å, 1 Li at 1.92 Å
O ×2 at 0.4769 0.2804 0.6944; neighbours 1 B at 1.49 Å, 1 V at 1.77 Å, 1 Li at 2.00 Å
O ×2 at 0.6314 0.8860 0.6239; neighbours 1 B at 1.45 Å, 1 V at 1.80 Å, 1 Li at 1.95 Å
O ×2 at 0.9727 0.7569 0.6243; neighbours 1 B at 1.48 Å, 1 V at 1.77 Å, 1 Li at 2.10 Å
Volume 74.5 Å³ per formula unit, formation energy -401 kcal/mol

### Li3V3B2O10
Space group P1 (No. 1), 36 atoms in the conventional cell
Cell: a = 2.954 Å, b = 9.103 Å, c = 12.037 Å, α = 90.07 °, β = 90.29 °, γ = 91.06 °
Li ×1 at 0.0080 0.9734 0.0076; neighbours 6 O at 1.93–2.32 Å
Li ×1 at 0.4931 0.0187 0.4910; neighbours 6 O at 1.89–2.29 Å
Li ×1 at 0.4975 0.7675 0.9011; neighbours 6 O at 1.88–2.36 Å
Li ×1 at 0.0015 0.5001 0.4955; neighbours 6 O at 2.03–2.17 Å
Li ×1 at 0.4937 0.5058 0.9999; neighbours 6 O at 2.01–2.14 Å
Li ×1 at 0.0102 0.0080 0.2878; neighbours 6 O at 1.98–2.18 Å
V ×1 at 0.9968 0.9922 0.7181; neighbours 6 O at 1.64–2.10 Å
V ×1 at 0.5557 0.7518 0.3869; neighbours 6 O at 1.72–2.07 Å
V ×1 at 0.0056 0.5006 0.2145; neighbours 6 O at 1.90–2.09 Å
V ×1 at 0.9876 0.5107 0.7909; neighbours 6 O at 1.69–2.04 Å
V ×1 at 0.4964 0.2658 0.6075; neighbours 6 O at 1.93–2.16 Å
V ×1 at 0.4589 0.2327 0.1107; neighbours 6 O at 1.70–2.10 Å
B ×1 at 0.5015 0.7752 0.1416; neighbours 3 O at 1.33–1.44 Å
B ×1 at 0.4952 0.7206 0.6339; neighbours 3 O at 1.33–1.41 Å
B ×1 at 0.5039 0.2676 0.3636; neighbours 3 O at 1.32–1.46 Å
B ×1 at 0.4974 0.2259 0.8618; neighbours 3 O at 1.33–1.41 Å
O ×1 at 0.9984 0.9100 0.8397; neighbours 1 V at 1.64 Å, 3 Li at 2.09–2.11 Å
O ×1 at 0.9894 0.8678 0.4296; neighbours 2 V at 1.72–2.06 Å, 3 Li at 2.13–2.16 Å
O ×1 at 0.4902 0.8748 0.6466; neighbours 1 B at 1.41 Å, 2 V at 2.01 Å, 1 Li at 2.29 Å
O ×1 at 0.4955 0.8423 0.2439; neighbours 1 B at 1.37 Å, 1 V at 1.92 Å, 2 Li at 2.17–2.18 Å
O ×1 at 0.5032 0.8465 0.0456; neighbours 1 B at 1.33 Å, 3 Li at 1.88–1.93 Å
O ×1 at 0.5060 0.6542 0.5355; neighbours 1 B at 1.33 Å, 1 V at 2.00 Å, 2 Li at 2.08–2.10 Å
O ×1 at 0.4931 0.6382 0.7314; neighbours 1 B at 1.39 Å, 2 V at 2.01 Å, 1 Li at 2.36 Å
O ×1 at 0.5010 0.6172 0.1442; neighbours 1 B at 1.44 Å, 2 V at 1.99–2.03 Å, 1 Li at 2.01 Å
O ×1 at 0.9959 0.6050 0.9115; neighbours 1 V at 1.69 Å, 4 Li at 2.03–2.11 Å
O ×1 at 0.0140 0.6128 0.3475; neighbours 3 V at 1.90–2.07 Å, 1 Li at 2.06 Å
O ×1 at 0.9854 0.3942 0.6573; neighbours 3 V at 1.93–2.02 Å, 1 Li at 2.17 Å
O ×1 at 0.9948 0.3772 0.0780; neighbours 3 V at 1.96–2.08 Å, 2 Li at 2.09–2.12 Å
O ×1 at 0.4825 0.3777 0.8509; neighbours 1 B at 1.39 Å, 2 V at 2.04 Å, 1 Li at 2.14 Å
O ×1 at 0.5033 0.3524 0.2602; neighbours 1 B at 1.46 Å, 3 V at 2.06–2.10 Å
O ×1 at 0.4791 0.3502 0.4591; neighbours 1 B at 1.38 Å, 1 V at 1.95 Å, 2 Li at 2.03–2.09 Å
O ×1 at 0.5101 0.1571 0.9596; neighbours 1 B at 1.33 Å, 1 V at 1.95 Å, 2 Li at 2.29–2.32 Å
O ×1 at 0.5051 0.1447 0.7616; neighbours 1 B at 1.41 Å, 3 V at 2.09–2.16 Å
O ×1 at 0.5226 0.1237 0.3561; neighbours 1 B at 1.32 Å, 3 Li at 1.89–2.00 Å
O ×1 at 0.0060 0.1190 0.5836; neighbours 3 V at 1.97–2.05 Å, 2 Li at 2.05–2.07 Å
O ×1 at 0.0212 0.1182 0.1454; neighbours 2 V at 1.70–2.02 Å, 2 Li at 1.99–2.12 Å
Volume 161.8 Å³ per formula unit, formation energy -1058 kcal/mol

### LiVB2O5
Space group P2_1/c (No. 14), 72 atoms in the conventional cell
Cell: a = 11.911 Å, b = 10.583 Å, c = 5.377 Å, β = 100.65 °
Li ×4 at 0.5594 0.3840 0.1384; neighbours 4 O at 2.03–2.31 Å
Li ×4 at 0.9439 0.8878 0.3843; neighbours 4 O at 2.01–2.17 Å
V ×4 at 0.7388 0.6239 0.2249; neighbours 6 O at 1.91–2.10 Å
V ×4 at 0.7578 0.1264 0.2456; neighbours 6 O at 1.90–2.08 Å
B ×4 at 0.5034 0.6288 0.3539; neighbours 3 O at 1.35–1.42 Å
B ×4 at 0.6664 0.8808 0.1890; neighbours 3 O at 1.37 Å
B ×4 at 0.8343 0.3727 0.2940; neighbours 3 O at 1.36–1.39 Å
B ×4 at 0.0080 0.6135 0.3454; neighbours 3 O at 1.35–1.41 Å
O ×4 at 0.5663 0.6018 0.1756; neighbours 1 B at 1.35 Å, 1 V at 2.04 Å, 2 Li at 2.04–2.31 Å
O ×4 at 0.5500 0.8917 0.1141; neighbours 2 B at 1.38–1.42 Å, 1 Li at 2.03 Å
O ×4 at 0.6025 0.1789 0.1957; neighbours 1 B at 1.35 Å, 1 V at 1.90 Å, 1 Li at 2.24 Å
O ×4 at 0.7217 0.9527 0.3851; neighbours 1 B at 1.37 Å, 2 V at 1.97–2.06 Å
O ×4 at 0.7576 0.4448 0.3953; neighbours 1 B at 1.38 Å, 2 V at 2.03–2.10 Å
O ×4 at 0.7245 0.8012 0.0568; neighbours 1 B at 1.37 Å, 2 V at 1.99–2.08 Å
O ×4 at 0.7962 0.2975 0.0897; neighbours 1 B at 1.36 Å, 2 V at 1.99–2.08 Å
O ×4 at 0.8995 0.6473 0.2517; neighbours 1 B at 1.35 Å, 1 V at 1.91 Å, 1 Li at 2.17 Å
O ×4 at 0.9509 0.3722 0.3920; neighbours 2 B at 1.39–1.41 Å, 1 Li at 2.12 Å
O ×4 at 0.9219 0.0731 0.3102; neighbours 1 B at 1.36 Å, 1 V at 2.00 Å, 2 Li at 2.01–2.11 Å
Volume 83.3 Å³ per formula unit, formation energy -541 kcal/mol

### Li3Y2B3O9
Space group P2_1/c (No. 14), 68 atoms in the conventional cell
Cell: a = 5.576 Å, b = 13.847 Å, c = 9.044 Å, β = 112.67 °
Li ×4 at 0.0689 0.3356 0.0025; neighbours 4 O at 1.96–2.07 Å
Li ×4 at 0.0915 0.7839 0.2945; neighbours 4 O at 1.88–2.03 Å
Li ×4 at 0.4563 0.8863 0.2930; neighbours 6 O at 1.98–2.43 Å
Y ×4 at 0.5628 0.6623 0.1923; neighbours 9 O at 2.30–2.68 Å
Y ×4 at 0.1571 0.5048 0.3448; neighbours 9 O at 2.29–2.98 Å
B ×4 at 0.2423 0.9828 0.4894; neighbours 3 O at 1.36–1.38 Å
B ×4 at 0.1187 0.8379 0.0301; neighbours 3 O at 1.37 Å
B ×4 at 0.6201 0.8241 0.0250; neighbours 3 O at 1.36–1.38 Å
O ×4 at 0.2144 0.8923 0.4276; neighbours 1 B at 1.36 Å, 3 Li at 1.88–2.14 Å, 2 Y at 2.55–2.98 Å
O ×4 at 0.5464 0.5932 0.4333; neighbours 1 B at 1.38 Å, 3 Y at 2.35–2.46 Å
O ×4 at 0.1975 0.7575 0.1248; neighbours 1 B at 1.37 Å, 3 Li at 1.88–2.43 Å, 1 Y at 2.30 Å
O ×4 at 0.8244 0.5622 0.1096; neighbours 1 B at 1.38 Å, 1 Li at 1.96 Å, 2 Y at 2.33–2.36 Å
O ×4 at 0.1598 0.9285 0.0963; neighbours 1 B at 1.37 Å, 1 Li at 1.99 Å, 2 Y at 2.29–2.45 Å
O ×4 at 0.7223 0.8332 0.1887; neighbours 1 B at 1.37 Å, 2 Li at 2.03–2.17 Å, 2 Y at 2.52 Å
O ×4 at 0.3434 0.5083 0.1535; neighbours 1 B at 1.37 Å, 1 Li at 1.98 Å, 2 Y at 2.34–2.42 Å
O ×4 at 0.6013 0.7634 0.4534; neighbours 1 B at 1.36 Å, 2 Li at 1.99–2.18 Å, 2 Y at 2.48–2.68 Å
O ×4 at 0.0040 0.6659 0.3658; neighbours 1 B at 1.37 Å, 1 Li at 1.89 Å, 2 Y at 2.35–2.42 Å
Volume 161.1 Å³ per formula unit, formation energy -1205 kcal/mol

### Li5Zn4B4O12
Space group P1 (No. 1), 25 atoms in the conventional cell
Cell: a = 4.899 Å, b = 4.918 Å, c = 12.228 Å, α = 84.40 °, β = 84.11 °, γ = 60.36 °
Li ×1 at 0.5712 0.8658 0.8284; neighbours 4 O at 1.90–2.11 Å
Li ×1 at 0.0539 0.4391 0.4811; neighbours 5 O at 2.02–2.30 Å
Li ×1 at 0.1080 0.4667 0.2952; neighbours 4 O at 1.90–1.97 Å
Li ×1 at 0.9325 0.5217 0.6796; neighbours 4 O at 1.87–1.93 Å
Li ×1 at 0.4323 0.1989 0.0822; neighbours 4 O at 1.86–2.24 Å
Zn ×1 at 0.2538 0.8636 0.6467; neighbours 4 O at 1.92–2.10 Å
Zn ×1 at 0.9175 0.1414 0.9052; neighbours 3 O at 1.93–2.02 Å
Zn ×1 at 0.7452 0.1494 0.3435; neighbours 4 O at 1.93–2.11 Å
Zn ×1 at 0.0750 0.8758 0.1023; neighbours 3 O at 1.91–1.98 Å
B ×1 at 0.2316 0.4993 0.8527; neighbours 3 O at 1.37–1.39 Å
B ×1 at 0.4116 0.8069 0.3734; neighbours 3 O at 1.38 Å
B ×1 at 0.5961 0.2133 0.6209; neighbours 3 O at 1.38 Å
B ×1 at 0.7474 0.5214 0.1425; neighbours 3 O at 1.35–1.40 Å
O ×1 at 0.2380 0.7742 0.8179; neighbours 1 B at 1.39 Å, 1 Li at 1.91 Å, 2 Zn at 2.02–2.10 Å
O ×1 at 0.1493 0.7787 0.3623; neighbours 1 B at 1.38 Å, 2 Li at 1.91–2.30 Å, 1 Zn at 1.93 Å
O ×1 at 0.6078 0.9329 0.6553; neighbours 1 B at 1.38 Å, 2 Li at 1.87–2.11 Å, 1 Zn at 1.94 Å
O ×1 at 0.0378 0.5033 0.1433; neighbours 1 B at 1.38 Å, 2 Li at 1.90 Å, 1 Zn at 1.94 Å
O ×1 at 0.3093 0.4740 0.6022; neighbours 1 B at 1.38 Å, 2 Li at 1.90–2.10 Å, 1 Zn at 1.92 Å
O ×1 at 0.4940 0.7950 0.1137; neighbours 1 B at 1.35 Å, 1 Li at 1.86 Å, 1 Zn at 1.91 Å
O ×1 at 0.4799 0.2412 0.8983; neighbours 1 B at 1.37 Å, 2 Li at 1.94–2.24 Å, 1 Zn at 1.96 Å
O ×1 at 0.7071 0.5470 0.3746; neighbours 1 B at 1.38 Å, 1 Zn at 1.94 Å, 2 Li at 1.97–2.07 Å
O ×1 at 0.9628 0.4892 0.8369; neighbours 1 B at 1.38 Å, 2 Li at 1.90–1.93 Å, 1 Zn at 1.93 Å
O ×1 at 0.3781 0.1002 0.3839; neighbours 1 B at 1.39 Å, 2 Li at 1.93–2.02 Å, 1 Zn at 1.94 Å
O ×1 at 0.8679 0.2349 0.6104; neighbours 1 B at 1.38 Å, 2 Li at 1.88–2.15 Å, 1 Zn at 1.92 Å
O ×1 at 0.7256 0.2493 0.1722; neighbours 1 B at 1.40 Å, 2 Zn at 1.98–2.11 Å, 1 Li at 2.02 Å
Volume 254.3 Å³ per formula unit, formation energy -1316 kcal/mol

### LiZnBO3
Space group C2/c (No. 15), 48 atoms in the conventional cell
Cell: a = 5.052 Å, b = 8.832 Å, c = 10.324 Å, β = 91.18 °
Li ×8 at 0.1666 0.5094 0.6589; neighbours 4 O at 1.89–2.04 Å
Zn ×8 at 0.3461 0.6626 0.3862; neighbours 4 O at 1.93–2.13 Å
B ×8 at 0.3399 0.6698 0.8717; neighbours 3 O at 1.37–1.39 Å
O ×8 at 0.2032 0.5371 0.8541; neighbours 1 B at 1.37 Å, 2 Li at 1.89–2.04 Å, 1 Zn at 1.93 Å
O ×8 at 0.3937 0.6643 0.5916; neighbours 1 B at 1.39 Å, 1 Li at 1.92 Å, 2 Zn at 1.97–2.13 Å
O ×8 at 0.2817 0.6938 0.1513; neighbours 1 B at 1.37 Å, 1 Li at 1.89 Å, 1 Zn at 1.95 Å
Volume 57.6 Å³ per formula unit, formation energy -332 kcal/mol